## Relaxed crystal structures (calculated, from a machine-learned potential, ±5 kJ/mol per atom)

### MgCr2O4
Space group Pmmn (No. 59), 28 atoms in the conventional cell, origin choice 2
Cell: a = 5.720 Å, b = 10.129 Å, c = 4.972 Å
Mg ×2 at 0.7500 0.2500 0.3521; neighbours 6 O at 2.04–2.22 Å
Mg ×2 at 0.7500 0.7500 0.0285; neighbours 6 O at 2.07–2.21 Å
Cr ×4 at 0.2500 0.9868 0.0126; neighbours 6 O at 1.95–2.04 Å
Cr ×4 at 0.0000 0.0000 0.5000; neighbours 6 O at 1.95–2.01 Å
O ×4 at 0.2500 0.8909 0.3551; neighbours 3 Cr at 1.95 Å, 1 Mg at 2.04 Å
O ×4 at 0.2500 0.0980 0.6921; neighbours 3 Cr at 1.95–1.99 Å, 1 Mg at 2.07 Å
O ×8 at 0.0036 0.1116 0.1656; neighbours 3 Cr at 1.97–2.04 Å, 2 Mg at 2.21 Å
Volume 72.0 Å³ per formula unit, formation energy -1690 kJ/mol

### NSClO4
Space group P2_1/c (No. 14), 28 atoms in the conventional cell
Cell: a = 8.897 Å, b = 6.833 Å, c = 7.406 Å, β = 110.54 °
S ×4 at 0.7182 0.4160 0.2175; neighbours 3 O at 1.44 Å, 1 Cl at 2.06 Å
N ×4 at 0.7380 0.8587 0.2477; neighbours 1 O at 1.06 Å
Cl ×4 at 0.9215 0.2463 0.3192; neighbours 1 S at 2.06 Å
O ×4 at 0.5903 0.2754 0.1489; neighbours 1 S at 1.44 Å
O ×4 at 0.7446 0.5363 0.0710; neighbours 1 S at 1.44 Å
O ×4 at 0.7172 0.5289 0.3822; neighbours 1 S at 1.45 Å
O ×4 at 0.6165 0.9005 0.1749; neighbours 1 N at 1.06 Å
Volume 105.4 Å³ per formula unit, formation energy -504 kJ/mol

### Tb4FeSn8
Space group Pmm2 (No. 25), 13 atoms in the conventional cell
Cell: a = 4.362 Å, b = 4.420 Å, c = 16.382 Å
Tb ×1 at 0.0000 0.5000 0.0942; neighbours 10 Sn at 3.16–3.43 Å, 1 Fe at 3.48 Å, 6 Tb at 3.84–4.42 Å
Tb ×1 at 0.0000 0.0000 0.6050; neighbours 10 Sn at 3.14–3.29 Å, 6 Tb at 4.08–4.42 Å
Tb ×1 at 0.5000 0.0000 0.3946; neighbours 10 Sn at 3.27–3.70 Å, 4 Fe at 3.42 Å, 6 Tb at 4.08–4.42 Å
Tb ×1 at 0.5000 0.5000 0.9016; neighbours 10 Sn at 3.15–3.40 Å, 6 Tb at 3.84–4.42 Å
Fe ×1 at 0.0000 0.5000 0.3063; neighbours 5 Sn at 2.47–2.50 Å, 5 Tb at 3.42–3.48 Å
Sn ×1 at 0.0000 0.5000 0.4569; neighbours 1 Fe at 2.47 Å, 2 Sn at 2.92 Å, 6 Tb at 3.27 Å
Sn ×1 at 0.0000 0.0000 0.9337; neighbours 2 Sn at 3.00 Å, 6 Tb at 3.15–3.43 Å
Sn ×1 at 0.5000 0.0000 0.0596; neighbours 2 Sn at 3.00 Å, 6 Tb at 3.16–3.40 Å
Sn ×1 at 0.5000 0.5000 0.5759; neighbours 2 Sn at 2.92 Å, 6 Tb at 3.14–3.70 Å
Sn ×1 at 0.0000 0.0000 0.2344; neighbours 2 Fe at 2.50 Å, 4 Sn at 3.10 Å, 4 Tb at 3.19–3.41 Å
Sn ×1 at 0.0000 0.5000 0.7517; neighbours 4 Sn at 3.11 Å, 4 Tb at 3.27–3.28 Å
Sn ×1 at 0.5000 0.5000 0.2334; neighbours 2 Fe at 2.49 Å, 4 Sn at 3.10 Å, 4 Tb at 3.16–3.44 Å
Sn ×1 at 0.5000 0.0000 0.7555; neighbours 4 Sn at 3.11 Å, 4 Tb at 3.26–3.29 Å
Volume 315.8 Å³ per formula unit, formation energy -780 kJ/mol

### V3O7
Space group P31c (No. 159), 60 atoms in the conventional cell
Cell: a = 10.396 Å, c = 9.540 Å
V ×6 at 0.3181 0.1205 0.2969; neighbours 5 O at 1.57–1.96 Å
V ×6 at 0.3237 0.1605 0.6476; neighbours 5 O at 1.56–1.91 Å
V ×6 at 0.3304 0.2079 0.0009; neighbours 5 O at 1.58–2.01 Å
O ×6 at 0.2622 0.0789 0.8313; neighbours 3 V at 1.86–1.99 Å
O ×6 at 0.2996 0.0360 0.1094; neighbours 3 V at 1.85–1.96 Å
O ×6 at 0.2629 0.1784 0.4634; neighbours 3 V at 1.89–1.96 Å
O ×6 at 0.2988 0.2629 0.1943; neighbours 3 V at 1.87–2.01 Å
O ×6 at 0.4829 0.1639 0.3311; neighbours 1 V at 1.57 Å
O ×6 at 0.4972 0.2469 0.6464; neighbours 1 V at 1.56 Å
O ×6 at 0.4933 0.3308 0.9605; neighbours 1 V at 1.58 Å
Volume 148.8 Å³ per formula unit, formation energy -2210 kJ/mol